A2LiNdF6, A = K, Rb and Cs, space group Fm-3m (No. 225) (computed, machine-learned potential, ±0.03 eV/atom)

{"compound": "K2LiNdF6", "a (Å)": "8.512", "volume per formula unit (Å³)": "154.2", "A–F distance (Å)": "3.01", "formation energy (eV/atom)": "-3.495"}
{"compound": "Rb2LiNdF6", "a (Å)": "8.627", "volume per formula unit (Å³)": "160.5", "A–F distance (Å)": "3.05", "formation energy (eV/atom)": "-3.519"}
{"compound": "Cs2LiNdF6", "a (Å)": "8.849", "volume per formula unit (Å³)": "173.2", "A–F distance (Å)": "3.13", "formation energy (eV/atom)": "-3.530"}